# Relaxed crystal structures (computed, machine-learned potential, ±0.7 kcal/mol per atom)

SrMo2As2O12
Space group P2_1/c (No. 14), 34 atoms in the conventional cell
Cell: a = 6.567 Å, b = 6.811 Å, c = 10.396 Å, β = 92.17 °
Sr ×2 at 0.5000 0.0000 0.5000; neighbours 10 O at 2.59–3.09 Å
Mo ×4 at 0.2447 0.9512 0.8361; neighbours 6 O at 1.70–2.21 Å
As ×4 at 0.2585 0.9649 0.1562; neighbours 4 O at 1.67–1.69 Å
O ×4 at 0.2809 0.8164 0.0294; neighbours 1 As at 1.67 Å, 1 Mo at 2.21 Å, 1 Sr at 2.62 Å
O ×4 at 0.4544 0.1247 0.1629; neighbours 1 As at 1.68 Å, 1 Mo at 2.04 Å, 1 Sr at 3.09 Å
O ×4 at 0.0419 0.0969 0.1364; neighbours 1 As at 1.69 Å, 1 Mo at 1.94 Å
O ×4 at 0.2541 0.8581 0.3013; neighbours 1 As at 1.68 Å, 1 Mo at 2.14 Å, 1 Sr at 2.75 Å
O ×4 at 0.2843 0.1782 0.9037; neighbours 1 Mo at 1.71 Å, 1 Sr at 2.78 Å
O ×4 at 0.2327 0.0075 0.6767; neighbours 1 Mo at 1.70 Å, 1 Sr at 2.59 Å
Volume 232.3 Å³ per formula unit, formation energy -785 kcal/mol

---

MgTb2Se4
Space group Pca2_1 (No. 29), 56 atoms in the conventional cell
Cell: a = 13.162 Å, b = 7.845 Å, c = 13.283 Å
Tb ×4 at 0.6063 0.8798 0.6860; neighbours 6 Se at 2.80–2.86 Å
Tb ×4 at 0.6292 0.3794 0.3262; neighbours 6 Se at 2.78–2.89 Å
Tb ×4 at 0.6326 0.6245 0.9895; neighbours 7 Se at 2.84–3.08 Å
Tb ×4 at 0.6341 0.1246 0.9902; neighbours 7 Se at 2.84–3.10 Å
Mg ×4 at 0.6061 0.3732 0.6901; neighbours 6 Se at 2.64–2.83 Å
Mg ×4 at 0.6284 0.8721 0.3209; neighbours 6 Se at 2.65–2.79 Å
Se ×4 at 0.5104 0.8788 0.8789; neighbours 1 Mg at 2.78 Å, 4 Tb at 2.82–2.96 Å
Se ×4 at 0.5351 0.3778 0.1298; neighbours 1 Mg at 2.81 Å, 4 Tb at 2.85–3.01 Å
Se ×4 at 0.5183 0.3700 0.8698; neighbours 2 Mg at 2.65–2.79 Å, 3 Tb at 2.82–2.96 Å
Se ×4 at 0.5435 0.8702 0.1371; neighbours 2 Mg at 2.69–2.83 Å, 3 Tb at 2.86–3.04 Å
Se ×4 at 0.7112 0.8737 0.5028; neighbours 1 Mg at 2.65 Å, 3 Tb at 2.80–2.84 Å
Se ×4 at 0.7115 0.3755 0.5207; neighbours 1 Mg at 2.64 Å, 3 Tb at 2.80–2.86 Å
Se ×4 at 0.7307 0.1246 0.7773; neighbours 2 Mg at 2.77–2.80 Å, 3 Tb at 2.80–3.10 Å
Se ×4 at 0.7277 0.6270 0.7777; neighbours 2 Mg at 2.76–2.81 Å, 3 Tb at 2.78–3.08 Å
Volume 171.4 Å³ per formula unit, formation energy -316 kcal/mol

---

Na6Mg6Zr2SiS11O48
Space group P1 (No. 1), 222 atoms in the conventional cell
Cell: a = 8.677 Å, b = 15.046 Å, c = 21.989 Å, α = 89.71 °, β = 89.82 °, γ = 89.87 °
Na: neighbours 6 to 9 O at 2.23–3.03 Å
Mg: neighbours 6 O at 1.90–2.22 Å
Zr: neighbours 6 O at 1.88–2.20 Å
Si: neighbours 4 O at 1.57–1.68 Å
S: neighbours 4 O at 1.44–1.52 Å
O: neighbours 0 to 1 S at 1.44–1.52 Å, 0 to 1 Mg at 1.90–2.22 Å, 0 to 3 Na at 2.23–3.03 Å, 0 to 1 Si at 1.57–1.68 Å, 0 to 1 Zr at 1.88–2.20 Å
Volume 956.9 Å³ per formula unit, formation energy -3878 kcal/mol

* * *

# Relaxed crystal structures (±0.05 eV/atom)

### RbK3
Space group P6_3/mmc (No. 194), 8 atoms in the conventional cell
Cell: a = 9.458 Å, c = 7.695 Å
K ×6 at 0.3295 0.1647 0.7500; neighbours 8 K at 4.67–4.78 Å, 4 Rb at 4.73 Å
Rb ×2 at 0.6667 0.3333 0.2500; neighbours 12 K at 4.73 Å
Volume 298.1 Å³ per formula unit, formation energy 0.005 eV/atom

### MgZn2Fe4O8
Space group Cm (No. 8), 30 atoms in the conventional cell
Cell: a = 10.270 Å, b = 5.939 Å, c = 7.167 Å, β = 133.95 °
Mg ×2 at 0.7393 0.0000 0.8417; neighbours 6 O at 1.97–2.14 Å
Zn ×2 at 0.1158 0.0000 0.1654; neighbours 4 O at 1.85–2.03 Å
Zn ×2 at 0.3498 0.5000 0.5146; neighbours 4 O at 1.86–2.03 Å
Fe ×2 at 0.4791 0.0000 0.8419; neighbours 6 O at 2.14–2.35 Å, 1 Fe at 2.57 Å
Fe ×2 at 0.2283 0.0000 0.8408; neighbours 6 O at 1.99–2.15 Å, 1 Fe at 2.57 Å
Fe ×4 at 0.4841 0.2450 0.3428; neighbours 6 O at 1.97–2.08 Å
O ×4 at 0.5311 0.2464 0.6747; neighbours 1 Zn at 2.02 Å, 3 Fe at 2.07–2.18 Å, 1 Mg at 2.14 Å
O ×2 at 0.2963 0.5000 0.1834; neighbours 1 Zn at 2.03 Å, 3 Fe at 2.06–2.35 Å, 1 Mg at 2.09 Å
O ×2 at 0.1726 0.0000 0.4990; neighbours 1 Zn at 2.03 Å, 4 Fe at 2.07–2.28 Å
O ×2 at 0.8044 0.5000 0.1830; neighbours 1 Zn at 1.85 Å, 3 Fe at 1.98–1.99 Å
O ×2 at 0.1628 0.5000 0.5018; neighbours 1 Zn at 1.86 Å, 2 Fe at 1.97 Å, 1 Mg at 1.97 Å
O ×4 at 0.9354 0.2493 0.0091; neighbours 1 Zn at 2.00 Å, 3 Fe at 2.08–2.15 Å, 1 Mg at 2.08 Å
Volume 157.4 Å³ per formula unit, formation energy -1.765 eV/atom

### NaAl2Ge2P3S3O24
Space group P1 (No. 1), 105 atoms in the conventional cell
Cell: a = 8.076 Å, b = 8.082 Å, c = 21.262 Å, α = 89.81 °, β = 89.97 °, γ = 60.04 °
Na: neighbours 6 to 8 O at 2.28–3.04 Å
Al: neighbours 6 O at 1.77–2.02 Å
Ge: neighbours 6 O at 1.77–2.00 Å
P: neighbours 4 O at 1.49–1.56 Å
S: neighbours 4 O at 1.44–1.50 Å
O: neighbours 0 to 1 P at 1.49–1.56 Å, 0 to 1 Ge at 1.77–2.00 Å, 0 to 1 S at 1.44–1.50 Å, 0 to 1 Na at 2.28–3.04 Å, 0 to 1 Al at 1.77–2.02 Å
Volume 400.8 Å³ per formula unit, formation energy -2.228 eV/atom